# Crystal structures of SrBrO5 (calculated, ±1.1 kcal/mol)

a) P-1, 110.1 Å³ per formula unit, energy above the lowest 16.5 kcal/mol
   Sr: 9 O at 2.49–3.25 Å
   Br: 1 O at 1.85 Å
   O: 1 O at 1.23 Å, 1 Sr at 2.84 Å
   O: 1 O at 1.23 Å, 1 Sr at 2.72 Å
   O: 1 Br at 1.85 Å, 3 Sr at 2.49–2.54 Å
   O: 1 O at 1.31 Å, 2 Sr at 2.68–2.77 Å
   O: 1 O at 1.31 Å, 2 Sr at 2.63–3.25 Å
b) P-1, 150.7 Å³ per formula unit, energy above the lowest 0.0 kcal/mol
   Sr: 5 O at 2.50–3.33 Å, 3 Br at 3.06–3.09 Å
   Br: 3 Sr at 3.06–3.09 Å
   O: 1 O at 1.20 Å, 1 Sr at 3.33 Å
   O: 1 O at 1.20 Å
   O: 1 O at 1.35 Å, 2 Sr at 2.50–2.52 Å
   O: 1 O at 1.35 Å, 2 Sr at 2.51 Å
   O: 1 O at 1.21 Å


# Crystal structures of SrCO3 (±0.8 kcal/mol)

A) R32, 71.3 Å³ per formula unit, energy above the lowest 7.4 kcal/mol; a = 5.120 Å, c = 9.422 Å
   Sr (0.667, 0.333, 0.833): 6 O at 2.51 Å
   C (0.333, 0.667, 0.667): 3 O at 1.28 Å
   O (0.749, 0.000, 0.000): 1 C at 1.28 Å, 2 Sr at 2.51 Å

B) Pnma, 63.4 Å³ per formula unit, energy above the lowest 0.0 kcal/mol; a = 5.950 Å, b = 5.083 Å, c = 8.391 Å
   Sr (0.256, 0.750, 0.916): 9 O at 2.55–2.71 Å
   C (0.412, 0.750, 0.258): 3 O at 1.28 Å
   O (0.912, 0.531, 0.319): 1 C at 1.29 Å, 3 Sr at 2.57–2.65 Å
   O (0.097, 0.250, 0.911): 1 C at 1.28 Å, 3 Sr at 2.55–2.71 Å

C) R-3c, 71.0 Å³ per formula unit, energy above the lowest 6.4 kcal/mol; a = 5.179 Å, c = 18.350 Å
   Sr (0.333, 0.667, 0.667): 6 O at 2.51 Å
   C (0.667, 0.333, 0.583): 3 O at 1.28 Å
   O (0.581, 0.915, 0.417): 1 C at 1.28 Å, 2 Sr at 2.51 Å

D) C2/m, 66.2 Å³ per formula unit, energy above the lowest 5.4 kcal/mol; a = 6.912 Å, b = 5.081 Å, c = 8.186 Å, β = 113.0 °
   Sr (0.000, 0.500, 0.500): 8 O at 2.57–2.68 Å
   Sr (0.000, 0.500, 0.000): 10 O at 2.41–2.87 Å
   C (0.542, 0.500, 0.231): 3 O at 1.27–1.29 Å
   O (0.870, 0.781, 0.698): 1 C at 1.29 Å, 3 Sr at 2.57–2.69 Å
   O (0.623, 0.500, 0.910): 1 C at 1.27 Å, 3 Sr at 2.41–2.87 Å